Relaxed crystal structure (calculated, ±0.04 eV/atom)

### MnU8S17
Space group C2/m (No. 12), 52 atoms in the conventional cell
Cell: a = 13.290 Å, b = 8.367 Å, c = 10.474 Å, β = 101.55 °
U ×8; neighbours 8 S at 2.74–2.94 Å
U ×4; neighbours 8 S at 2.72–2.84 Å
U ×4; neighbours 8 S at 2.68–3.02 Å
Mn ×2; neighbours 6 S at 2.40–2.51 Å
S ×8; neighbours 4 U at 2.76–2.83 Å
S ×8; neighbours 1 Mn at 2.51 Å, 3 U at 2.68–2.88 Å
S ×4; neighbours 1 Mn at 2.40 Å, 3 U at 2.72–2.74 Å
S ×4; neighbours 4 U at 2.74–2.84 Å
S ×4; neighbours 4 U at 2.78–2.84 Å
S ×4; neighbours 4 U at 2.84–3.02 Å
S ×2; neighbours 6 U at 2.84–2.94 Å
Volume 570.6 Å³ per formula unit, formation energy -1.789 eV/atom


UMoB4 polymorphs (±7 meV/atom)

A) Pbam, 62.4 Å³ per formula unit, energy above the lowest 0 meV/atom; a = 5.949 Å, b = 11.517 Å, c = 3.641 Å
   U (0.627, 0.650, 0.500): 14 B at 2.66–2.80 Å, 4 Mo at 3.00–3.10 Å, 5 U at 3.64–3.78 Å
   B (0.975, 0.693, 0.000): 3 B at 1.76–1.88 Å, 2 Mo at 2.38 Å, 4 U at 2.72–2.80 Å
   B (0.790, 0.812, 0.000): 3 B at 1.76–1.88 Å, 2 Mo at 2.34 Å, 4 U at 2.74–2.78 Å
   B (0.867, 0.968, 0.000): 3 B at 1.74–1.85 Å, 2 Mo at 2.38 Å, 4 U at 2.75–2.78 Å
   B (0.885, 0.547, 0.000): 3 B at 1.75–1.76 Å, 4 Mo at 2.40 Å, 2 U at 2.66 Å
   Mo (0.635, 0.911, 0.500): 10 B at 2.34–2.41 Å, 3 Mo at 2.60–3.64 Å, 4 U at 3.00–3.10 Å
B) Cmmm, 62.3 Å³ per formula unit, energy above the lowest 1 meV/atom; a = 7.323 Å, b = 9.367 Å, c = 3.635 Å
   U (0.000, 0.199, 0.500): 14 B at 2.67–2.79 Å, 4 Mo at 3.00–3.11 Å, 5 U at 3.64–3.79 Å
   B (0.724, 0.841, 0.000): 3 B at 1.74–1.88 Å, 2 Mo at 2.38 Å, 4 U at 2.74–2.79 Å
   B (0.879, 0.000, 0.000): 3 B at 1.77–1.88 Å, 2 Mo at 2.34 Å, 4 U at 2.75 Å
   B (0.000, 0.407, 0.000): 3 B at 1.74 Å, 4 Mo at 2.40 Å, 2 U at 2.67 Å
   Mo (0.678, 0.000, 0.500): 10 B at 2.34–2.40 Å, 3 Mo at 2.61–3.64 Å, 4 U at 3.00–3.11 Å


UMo2O12 polymorphs (±2 kcal/mol)

A) Pca2_1, 236.4 Å³ per formula unit, energy above the lowest 0.4 kcal/mol; a = 12.434 Å, b = 6.642 Å, c = 11.451 Å
   U: 7 O at 1.76–2.44 Å
   Mo: 5 O at 1.67–2.11 Å
   O: 0 to 1 U at 1.76–2.44 Å, 0 to 2 Mo at 1.67–2.11 Å, 0 to 2 O at 1.26–1.28 Å
B) P1, 235.4 Å³ per formula unit, energy above the lowest 0.0 kcal/mol; a = 6.636 Å, b = 11.463 Å, c = 12.391 Å, α = 89.9 °, β = 87.5 °, γ = 89.8 °
   U: 7 O at 1.76–2.44 Å
   Mo: 5 to 6 O at 1.67–2.70 Å
   O: 0 to 1 U at 1.76–2.44 Å, 0 to 2 Mo at 1.67–2.70 Å, 0 to 2 O at 1.25–1.28 Å